# Relaxed crystal structures (computed, from a machine-learned potential, ±5 kJ/mol per atom)

### Mg14BiBO16
Space group Cm (No. 8), 64 atoms in the conventional cell
Cell: a = 12.300 Å, b = 12.311 Å, c = 4.227 Å, β = 90.08 °
Mg ×4 at 0.2523 0.2467 0.9944
Mg ×4 at 0.1237 0.1216 0.4925
Mg ×4 at 0.3769 0.3736 0.4942
Mg ×4 at 0.3655 0.8698 0.4947
Mg ×4 at 0.6374 0.1405 0.4948
Mg ×4 at 0.5022 0.7359 0.9950
Mg ×2 at 0.7654 0.0000 0.9956
Mg ×2 at 0.2365 0.0000 0.9946
Bi ×2 at 0.5045 0.0000 0.9954
B ×2 at 0.9999 0.0000 0.9912
O ×4 at 0.3650 0.6366 0.9951
O ×4 at 0.6330 0.8624 0.9944
O ×4 at 0.1363 0.8657 0.9932
O ×4 at 0.3703 0.1278 0.9946
O ×4 at 0.5023 0.7469 0.4943
O ×2 at 0.7478 0.0000 0.4948
O ×2 at 0.2426 0.0000 0.4938
O ×2 at 0.9977 0.0000 0.6761
O ×4 at 0.2529 0.2475 0.4942
O ×2 at 0.4753 0.0000 0.4959
Volume 320.0 Å³ per formula unit, formation energy -8184 kJ/mol

### Ba3Nb
Space group Fm-3m (No. 225), 16 atoms in the conventional cell
Cell: a = 8.724 Å
Ba ×8 at 0.7500 0.7500 0.7500
Ba ×4 at 0.0000 0.0000 0.0000
Nb ×4 at 0.0000 0.5000 0.0000
Volume 166.0 Å³ per formula unit, formation energy 332 kJ/mol

### YbFe2Ge2
Space group I4/mmm (No. 139), 10 atoms in the conventional cell
Cell: a = 3.891 Å, c = 10.717 Å
Yb ×2 at 0.5000 0.5000 0.5000
Fe ×4 at 0.0000 0.5000 0.2500
Ge ×4 at 0.5000 0.5000 0.1177
Volume 81.1 Å³ per formula unit, formation energy -187 kJ/mol

### Ba8Co7O19
Space group Cc (No. 9), 136 atoms in the conventional cell
Cell: a = 17.183 Å, b = 11.408 Å, c = 13.104 Å, β = 130.70 °
Ba ×4 at 0.5501 0.3794 0.8571
Ba ×4 at 0.7889 0.8624 0.8203
Ba ×4 at 0.5635 0.3894 0.1628
Ba ×4 at 0.3309 0.3644 0.1788
Ba ×4 at 0.3436 0.1263 0.6712
Ba ×4 at 0.5402 0.1268 0.3301
Ba ×4 at 0.2725 0.1117 0.3172
Ba ×4 at 0.5866 0.1164 0.6658
Co ×4 at 0.8916 0.1450 0.0144
Co ×4 at 0.2163 0.3996 0.4888
Co ×4 at 0.5336 0.3669 0.5002
Co ×4 at 0.0817 0.6403 0.0078
Co ×4 at 0.9423 0.6360 0.0029
Co ×4 at 0.3102 0.1162 0.0047
Co ×4 at 0.1765 0.1149 0.0077
O ×4 at 0.4240 0.4739 0.4273
O ×4 at 0.5379 0.3618 0.6490
O ×4 at 0.3624 0.4020 0.6249
O ×4 at 0.5373 0.3704 0.3520
O ×4 at 0.2566 0.3083 0.4064
O ×4 at 0.2001 0.2685 0.5655
O ×4 at 0.4711 0.2426 0.9250
O ×4 at 0.1502 0.2406 0.0729
O ×4 at 0.3952 0.2480 0.0676
O ×4 at 0.4314 0.2498 0.4322
O ×4 at 0.0824 0.6475 0.1500
O ×4 at 0.5660 0.1193 0.8523
O ×4 at 0.2991 0.1252 0.8487
O ×4 at 0.3202 0.1106 0.1559
O ×4 at 0.1351 0.9901 0.5765
O ×4 at 0.1730 0.5140 0.0751
O ×4 at 0.9203 0.5056 0.0680
O ×4 at 0.2071 0.9952 0.4309
O ×4 at 0.2145 0.5333 0.4150
Volume 486.8 Å³ per formula unit, formation energy -6863 kJ/mol

### TaPCl10
Space group P-1 (No. 2), 24 atoms in the conventional cell
Cell: a = 6.767 Å, b = 7.109 Å, c = 13.275 Å, α = 90.19 °, β = 92.11 °, γ = 105.61 °
Ta ×1 at 0.0000 0.0000 0.5000
Ta ×1 at 0.0000 0.0000 0.0000
P ×2 at 0.3733 0.5914 0.7601
Cl ×2 at 0.3124 0.0809 0.9188
Cl ×2 at 0.1204 0.2782 0.1051
Cl ×2 at 0.1353 0.8117 0.1149
Cl ×2 at 0.2447 0.3016 0.4803
Cl ×2 at 0.2486 0.8330 0.4652
Cl ×2 at 0.0879 0.0073 0.6722
Cl ×2 at 0.6641 0.4147 0.0961
Cl ×2 at 0.8916 0.4782 0.3107
Cl ×2 at 0.4729 0.1512 0.2793
Cl ×2 at 0.4765 0.5946 0.2765
Volume 307.3 Å³ per formula unit, formation energy -1377 kJ/mol

### Co2Fe3NbP6O24
Space group R3 (No. 146), 108 atoms in the conventional cell
Cell: a = 8.549 Å, c = 20.517 Å
Nb ×3 at 0.0000 0.0000 0.1439
Fe ×3 at 0.0000 0.0000 0.6435
Fe ×3 at 0.0000 0.0000 0.8541
Fe ×3 at 0.0000 0.0000 0.3568
Co ×3 at 0.0000 0.0000 0.9966
Co ×3 at 0.0000 0.0000 0.4991
P ×9 at 0.9664 0.3328 0.5861
P ×9 at 0.6279 0.9576 0.4161
O ×9 at 0.0068 0.2003 0.3116
O ×9 at 0.1537 0.5001 0.5908
O ×9 at 0.1948 0.0111 0.1915
O ×9 at 0.9790 0.1636 0.5736
O ×9 at 0.1884 0.2030 0.8103
O ×9 at 0.6567 0.1546 0.4097
O ×9 at 0.8164 0.9803 0.4246
O ×9 at 0.8031 0.0012 0.6878
Volume 432.8 Å³ per formula unit, formation energy -7923 kJ/mol

### Na2GaHfP3O12
Space group Cc (No. 9), 76 atoms in the conventional cell
Cell: a = 15.119 Å, b = 8.653 Å, c = 8.828 Å, β = 124.24 °
Na ×4 at 0.9989 0.6065 0.7461
Na ×4 at 0.2498 0.2569 0.4859
Hf ×4 at 0.8938 0.7556 0.9357
Ga ×4 at 0.1023 0.2455 0.0581
P ×4 at 0.1393 0.3987 0.7399
P ×4 at 0.0090 0.9557 0.7579
P ×4 at 0.8546 0.3834 0.7642
O ×4 at 0.1227 0.3633 0.8914
O ×4 at 0.0668 0.0548 0.9279
O ×4 at 0.9525 0.3262 0.9460
O ×4 at 0.8716 0.6453 0.1107
O ×4 at 0.9461 0.9465 0.0844
O ×4 at 0.0447 0.6606 0.0544
O ×4 at 0.7548 0.6929 0.2283
O ×4 at 0.0874 0.1504 0.2512
O ×4 at 0.1464 0.4259 0.2323
O ×4 at 0.2391 0.3238 0.7682
O ×4 at 0.9238 0.8502 0.7518
O ×4 at 0.8464 0.5614 0.7655
Volume 238.7 Å³ per formula unit, formation energy -5069 kJ/mol

### CaPdH2
Space group P4/mmm (No. 123), 4 atoms in the conventional cell
Cell: a = 3.685 Å, c = 3.501 Å
Ca ×1 at 0.5000 0.5000 0.5000
H ×2 at 0.5000 0.0000 0.0000
Pd ×1 at 0.0000 0.0000 0.0000
Volume 47.5 Å³ per formula unit, formation energy -207 kJ/mol